# Crystal structure (calculated, ±0.7 kcal/mol per atom)

Li7MnP4O16
Space group Pm (No. 6), 28 atoms in the conventional cell
Cell: a = 4.673 Å, b = 5.768 Å, c = 10.055 Å, β = 90.38 °
Li ×2 at 0.0048 0.2385 0.0080; neighbours 6 O at 1.91–2.32 Å
Li ×1 at 0.4933 0.5000 0.2448; neighbours 6 O at 2.09–2.24 Å
Li ×2 at 0.5047 0.7629 0.4861; neighbours 6 O at 1.93–2.35 Å
Li ×1 at 0.4822 0.0000 0.7704; neighbours 6 O at 2.00–2.23 Å
Li ×1 at 0.0322 0.0000 0.2983; neighbours 6 O at 1.92–2.34 Å
Mn ×1 at 0.0058 0.5000 0.7196; neighbours 6 O at 1.82–2.03 Å
P ×1 at 0.9404 0.0000 0.5952; neighbours 4 O at 1.50–1.59 Å
P ×1 at 0.5559 0.0000 0.0842; neighbours 4 O at 1.50–1.56 Å
P ×1 at 0.4243 0.5000 0.8944; neighbours 4 O at 1.50–1.57 Å
P ×1 at 0.0696 0.5000 0.4103; neighbours 4 O at 1.50–1.65 Å
O ×1 at 0.7911 0.0000 0.4618; neighbours 1 P at 1.51 Å, 3 Li at 1.93–2.00 Å
O ×2 at 0.8129 0.2186 0.6713; neighbours 1 P at 1.59 Å, 1 Mn at 1.92 Å, 2 Li at 2.23–2.35 Å
O ×1 at 0.7480 0.5000 0.4166; neighbours 1 P at 1.50 Å, 3 Li at 2.02–2.09 Å
O ×1 at 0.7506 0.5000 0.8821; neighbours 1 P at 1.53 Å, 1 Mn at 2.03 Å, 2 Li at 2.30 Å
O ×2 at 0.6998 0.1968 0.1665; neighbours 1 P at 1.56 Å, 3 Li at 2.15–2.33 Å
O ×1 at 0.6866 0.0000 0.9463; neighbours 1 P at 1.52 Å, 3 Li at 2.00–2.12 Å
O ×1 at 0.3246 0.5000 0.0362; neighbours 1 P at 1.50 Å, 3 Li at 2.14–2.24 Å
O ×2 at 0.2693 0.7010 0.8169; neighbours 1 P at 1.57 Å, 1 Mn at 1.95 Å, 2 Li at 2.05–2.32 Å
O ×1 at 0.2358 0.0000 0.0858; neighbours 1 P at 1.50 Å, 3 Li at 1.91–2.34 Å
O ×1 at 0.2608 0.0000 0.5960; neighbours 1 P at 1.50 Å, 3 Li at 2.03–2.10 Å
O ×2 at 0.2082 0.7115 0.3487; neighbours 1 P at 1.52 Å, 3 Li at 1.92–2.09 Å
O ×1 at 0.1995 0.5000 0.5630; neighbours 1 P at 1.65 Å, 1 Mn at 1.82 Å, 2 Li at 2.22 Å
Volume 271.0 Å³ per formula unit, formation energy -1555 kcal/mol